La–S compounds (calculated, ±0.03 eV per atom of the compound)

compound	S per La	formation energy per La (eV)	formation energy per S (eV)
LaS	1.00	-4.77	-4.77
La3S4	1.33	-5.68	-4.26
La2S3	1.50	-6.23	-4.15
LaS2	2.00	-6.44	-3.22

3 LaS + S -> La3S4: -2.72 ± 0.2 eV, or -2.72 per S
2 La3S4 + S -> 3 La2S3: -3.28 ± 0.5 eV, or -3.28 per S
La2S3 + S -> 2 LaS2: -0.43 ± 0.2 eV, or -0.43 per S